Relaxed crystal structures (computed, from a machine-learned potential, ±0.03 eV/atom)

### Li2ReO3
Space group R-3c (No. 167), 36 atoms in the conventional cell
Cell: a = 4.961 Å, c = 14.732 Å
Li ×12 at 0.0000 0.0000 0.1761; neighbours 6 O at 2.04–2.12 Å
Re ×6 at 0.3333 0.6667 0.1667; neighbours 6 O at 2.03 Å
O ×18 at 0.0000 0.3483 0.2500; neighbours 2 Re at 2.03 Å, 4 Li at 2.04–2.12 Å
Volume 52.3 Å³ per formula unit, formation energy -1.805 eV/atom

### LiSr2ReO6
Space group Fm-3m (No. 225), 40 atoms in the conventional cell
Cell: a = 7.802 Å
Sr ×8 at 0.2500 0.2500 0.2500; neighbours 12 O at 2.76 Å
Li ×4 at 0.0000 0.0000 0.0000; neighbours 6 O at 2.04 Å
Re ×4 at 0.0000 0.5000 0.0000; neighbours 6 O at 1.87 Å
O ×24 at 0.7390 0.5000 0.5000; neighbours 1 Re at 1.87 Å, 1 Li at 2.04 Å, 4 Sr at 2.76 Å
Volume 118.7 Å³ per formula unit, formation energy -2.546 eV/atom
Same arrangement of atoms: Cs2LiEuCl6, K2AgYCl6, Eu2ErTaO6, Rb2AgAlBr6

### Li2RhO3
Space group C2/m (No. 12), 24 atoms in the conventional cell
Cell: a = 5.072 Å, b = 8.716 Å, c = 5.059 Å, β = 109.75 °
Li ×2 at 0.0000 0.5000 0.0000; neighbours 6 O at 2.05–2.14 Å
Li ×4 at 0.0000 0.8408 0.0000; neighbours 6 O at 2.07–2.15 Å
Li ×2 at 0.5000 0.5000 0.5000; neighbours 6 O at 2.08–2.10 Å
Rh ×4 at 0.0000 0.6664 0.5000; neighbours 6 O at 1.98–2.00 Å
O ×8 at 0.2482 0.3258 0.2665; neighbours 2 Rh at 1.98 Å, 4 Li at 2.08–2.15 Å
O ×4 at 0.2339 0.5000 0.7400; neighbours 2 Rh at 2.00 Å, 4 Li at 2.05–2.10 Å
Volume 52.6 Å³ per formula unit, formation energy -1.551 eV/atom

### LiRhO2
Space group R-3m (No. 166), 12 atoms in the conventional cell
Cell: a = 3.013 Å, c = 14.070 Å
Li ×3 at 0.3333 0.6667 0.1667; neighbours 6 O at 2.15 Å
Rh ×3 at 0.6667 0.3333 0.3333; neighbours 6 O at 2.05 Å
O ×6 at 0.6667 0.3333 0.0771; neighbours 3 Rh at 2.05 Å, 3 Li at 2.15 Å
Volume 36.9 Å³ per formula unit, formation energy -1.440 eV/atom
Same arrangement of atoms: Ba2NF, NaErS2, NaDyS2, CaMnSe2

### Li2RuO3
Space group C2/m (No. 12), 24 atoms in the conventional cell
Cell: a = 4.976 Å, b = 8.708 Å, c = 5.105 Å, β = 109.05 °
Li ×4 at 0.5000 0.8421 0.5000; neighbours 6 O at 2.09–2.11 Å
Li ×2 at 0.0000 0.0000 0.5000; neighbours 6 O at 2.06–2.11 Å
Li ×2 at 0.5000 0.0000 0.0000; neighbours 6 O at 2.05–2.06 Å
Ru ×4 at 0.0000 0.8293 0.0000; neighbours 6 O at 1.98–2.02 Å
O ×4 at 0.7674 0.0000 0.7687; neighbours 2 Ru at 2.01 Å, 4 Li at 2.05–2.09 Å
O ×8 at 0.2512 0.8289 0.7600; neighbours 2 Ru at 1.98–2.02 Å, 4 Li at 2.06–2.11 Å
Volume 52.3 Å³ per formula unit, formation energy -1.668 eV/atom

### Li9Ru10O30
Space group C2/m (No. 12), 98 atoms in the conventional cell
Cell: a = 15.160 Å, b = 8.972 Å, c = 8.286 Å, β = 107.16 °
Li ×4 at 0.2993 0.5000 0.7685; neighbours 4 O at 1.93–2.06 Å
Li ×4 at 0.4979 0.5000 0.3458; neighbours 4 O at 1.95–2.10 Å
Li ×8 at 0.5949 0.8468 0.3240; neighbours 6 O at 2.03–2.42 Å
Li ×2 at 0.0000 0.5000 0.0000; neighbours 6 O at 2.08–2.14 Å
Ru ×8 at 0.6062 0.8346 0.8078; neighbours 6 O at 1.87–2.00 Å
Ru ×8 at 0.7977 0.8362 0.3951; neighbours 6 O at 1.89–1.97 Å
Ru ×4 at 0.5000 0.6664 0.0000; neighbours 6 O at 1.92–1.95 Å
O ×8 at 0.6094 0.8130 0.5781; neighbours 2 Ru at 1.91–1.93 Å, 1 Li at 2.07 Å
O ×8 at 0.5038 0.6907 0.7688; neighbours 2 Ru at 1.95–1.97 Å, 2 Li at 1.95–2.03 Å
O ×4 at 0.3884 0.5000 0.4533; neighbours 2 Ru at 1.97 Å, 2 Li at 2.01–2.10 Å
O ×4 at 0.2096 0.5000 0.3493; neighbours 2 Ru at 1.95 Å, 2 Li at 2.18 Å
O ×8 at 0.8033 0.8110 0.1723; neighbours 2 Ru at 1.87–1.89 Å
O ×8 at 0.6984 0.6900 0.3691; neighbours 2 Ru at 1.95 Å, 2 Li at 2.06 Å
O ×8 at 0.5943 0.8178 0.0331; neighbours 2 Ru at 1.93 Å, 2 Li at 2.14–2.42 Å
O ×4 at 0.5832 0.5000 0.0589; neighbours 2 Ru at 1.92 Å, 1 Li at 1.93 Å
O ×4 at 0.9865 0.5000 0.2424; neighbours 2 Ru at 2.00 Å, 3 Li at 2.08–2.10 Å
O ×4 at 0.8103 0.5000 0.1438; neighbours 2 Ru at 1.91 Å, 1 Li at 2.00 Å
Volume 538.4 Å³ per formula unit, formation energy -1.222 eV/atom